## Relaxed crystal structure (calculated, from a machine-learned potential, ±0.05 eV/atom)

PtGe
Space group Pnma (No. 62), 8 atoms in the conventional cell
Cell: a = 5.735 Å, b = 3.672 Å, c = 6.059 Å
Ge ×4; neighbours 6 Pt at 2.47–2.66 Å
Pt ×4; neighbours 6 Ge at 2.47–2.66 Å, 4 Pt at 2.95 Å
Volume 31.9 Å³ per formula unit, formation energy -0.457 eV/atom